Mixtures of solids and their lowest-energy products at 0 K (computed)

3 FeI2 + 2 Ce -> 3 Fe + 2 CeI3   -232 ± 5 kcal/mol
Li2S + Mg: no products of lower energy found
SmN + TbN: no products of lower energy found
TlCl3 + MgCl2: no products of lower energy found
CCl4 + 2 Cu -> C + 2 CuCl2   -71 ± 3 kcal/mol
6 TiSe2 + 8 Pm -> Pm2Se3 + 6 PmSe + 3 Ti2Se   -549 ± 20 kcal/mol

---

FeI2 + YI3: no products of lower energy found
Sc2S3 + In2S3: no products of lower energy found
PmBr3 + NdBr3: no products of lower energy found

---

FeI2 + CoI2: no products of lower energy found

ThF4 + Pb: no products of lower energy found

La2O3 + Ir: no products of lower energy found

ZrBr4 + HBr: no products of lower energy found

EuCl3 + Au: no products of lower energy found

WS2 + Ce2S3: no products of lower energy found

As2Te3 + CuTe: no products of lower energy found

K2Te + Nd: no products of lower energy found

Tc2O7 + ZnO: no products of lower energy found

HgF2 + XeF4: no products of lower energy found

---

3 FeI2 + 2 Ga -> 3 Fe + 2 GaI3   -1.10 ± 0.2 eV
Yb2Se3 + Dy2Se3: no products of lower energy found
3 Tc2O7 + 14 Pr -> 6 Tc + 7 Pr2O3   -97.50 ± 0.8 eV